## Polymorphs of ZrVFe (calculated, from a machine-learned potential, ±0.5 kcal/mol)

1) Amm2, 46.5 Å³ per formula unit, relative energy 1.3 kcal/mol; a = 8.287 Å, b = 5.122 Å, c = 8.765 Å
   Zr (0.185, 0.500, 0.168): 7 Fe at 2.93–3.00 Å, 5 V at 2.98 Å, 4 Zr at 3.06–3.12 Å
   Zr (0.305, 0.500, 0.836): 5 Fe at 2.91–2.98 Å, 7 V at 2.95–3.03 Å, 4 Zr at 3.08–3.24 Å
   V (0.000, 0.500, 0.662): 6 Fe at 2.50–2.54 Å, 6 Zr at 2.95–2.98 Å
   V (0.500, 0.252, 0.086): 4 V at 2.51–2.58 Å, 2 Fe at 2.57 Å, 6 Zr at 2.99–3.01 Å
   V (0.500, 0.500, 0.333): 4 V at 2.51–2.56 Å, 2 Fe at 2.55 Å, 6 Zr at 2.99–3.03 Å
   Fe (0.248, 0.500, 0.500): 4 V at 2.50–2.57 Å, 2 Fe at 2.54 Å, 6 Zr at 2.96–3.00 Å
   Fe (0.000, 0.749, 0.913): 2 V at 2.54 Å, 4 Fe at 2.54–2.57 Å, 6 Zr at 2.91–2.99 Å
2) Amm2, 46.4 Å³ per formula unit, relative energy 0.0 kcal/mol; a = 8.264 Å, b = 5.127 Å, c = 8.765 Å
   Zr (0.182, 0.000, 0.334): 5 V at 2.94–3.00 Å, 7 Fe at 2.95–3.02 Å, 4 Zr at 3.01–3.13 Å
   Zr (0.307, 0.000, 0.667): 5 Fe at 2.91–3.02 Å, 7 V at 2.97–3.02 Å, 4 Zr at 3.10–3.18 Å
   V (0.500, 0.246, 0.412): 2 Fe at 2.50–2.57 Å, 4 V at 2.52–2.63 Å, 6 Zr at 2.97–3.02 Å
   V (0.241, 0.000, 0.003): 4 Fe at 2.50–2.57 Å, 2 V at 2.63 Å, 6 Zr at 2.94–3.00 Å
   Fe (0.000, 0.000, 0.829): 4 Fe at 2.47–2.61 Å, 2 V at 2.51 Å, 6 Zr at 2.91–2.97 Å
   Fe (0.000, 0.757, 0.586): 4 Fe at 2.47–2.63 Å, 2 V at 2.50 Å, 6 Zr at 2.92–2.95 Å
   Fe (0.500, 0.000, 0.165): 6 V at 2.50–2.57 Å, 6 Zr at 3.02 Å

---

## Polymorphs of ZrZn (±1.3 kJ/mol)

A) Fm-3m, 40.7 Å³ per formula unit, relative energy 96.0 kJ/mol; a = 5.462 Å
   Zr (0.500, 0.500, 0.000): 6 Zn at 2.73 Å, 12 Zr at 3.86 Å
   Zn (0.500, 0.000, 0.000): 6 Zr at 2.73 Å
B) Pm-3m, 36.5 Å³ per formula unit, relative energy 0.0 kJ/mol; a = 3.318 Å
   Zr (0.000, 0.000, 0.000): 8 Zn at 2.87 Å, 6 Zr at 3.32 Å
   Zn (0.500, 0.500, 0.500): 8 Zr at 2.87 Å